Crystal structure (computed, ±0.03 eV per atom)

Cu2NiTiO4
Space group R-3m (No. 166), 24 atoms in the conventional cell
Cell: a = 2.972 Å, c = 34.278 Å
Ti ×3 at 0.6667 0.3333 0.3333; neighbours 6 O at 2.01 Å
Cu ×6 at 0.0000 0.0000 0.2479; neighbours 2 O at 1.80–1.87 Å
Ni ×3 at 0.3333 0.6667 0.1667; neighbours 6 O at 1.98 Å
O ×6 at 0.6667 0.3333 0.1380; neighbours 1 Cu at 1.80 Å, 3 Ni at 1.98 Å
O ×6 at 0.0000 0.0000 0.3026; neighbours 1 Cu at 1.87 Å, 3 Ti at 2.01 Å
Volume 87.4 Å³ per formula unit, formation energy -12.55 eV per formula unit

* * *

Crystal structures (±0.03 eV/atom)

Cu2NiTiO4
Space group P2/m (No. 10), 8 atoms in the conventional cell
Cell: a = 5.162 Å, b = 3.011 Å, c = 5.963 Å, β = 106.37 °
Ti ×1 at 0.0000 0.5000 0.0000; neighbours 6 O at 1.93–1.98 Å
Cu ×1 at 0.0000 0.0000 0.5000; neighbours 2 O at 1.84 Å
Cu ×1 at 0.5000 0.5000 0.5000; neighbours 2 O at 1.84 Å
Ni ×1 at 0.5000 0.0000 0.0000; neighbours 6 O at 2.05–2.07 Å
O ×2 at 0.6255 0.5000 0.8211; neighbours 1 Cu at 1.84 Å, 1 Ti at 1.93 Å, 2 Ni at 2.05 Å
O ×2 at 0.0932 0.0000 0.8206; neighbours 1 Cu at 1.84 Å, 2 Ti at 1.98 Å, 1 Ni at 2.07 Å
Volume 88.9 Å³ per formula unit, formation energy -1.777 eV/atom

CuNiV4O12
Space group C2 (No. 5), 36 atoms in the conventional cell
Cell: a = 9.740 Å, b = 8.749 Å, c = 5.821 Å, β = 109.78 °
V ×4 at 0.7953 0.4073 0.0099; neighbours 4 O at 1.65–1.75 Å
V ×4 at 0.8014 0.5907 0.5195; neighbours 4 O at 1.64–1.79 Å
Cu ×2 at 0.0000 0.0801 0.0000; neighbours 6 O at 1.97–2.35 Å
Ni ×2 at 0.0000 0.9209 0.5000; neighbours 6 O at 1.98–2.14 Å
O ×4 at 0.6095 0.4214 0.8874; neighbours 1 V at 1.71 Å, 1 Cu at 1.99 Å, 1 Ni at 2.14 Å
O ×4 at 0.8527 0.2290 0.0180; neighbours 1 V at 1.65 Å, 1 Cu at 1.97 Å
O ×4 at 0.6202 0.5886 0.4245; neighbours 1 V at 1.66 Å, 1 Ni at 2.02 Å, 1 Cu at 2.35 Å
O ×4 at 0.8671 0.5091 0.8167; neighbours 2 V at 1.75–1.78 Å
O ×4 at 0.8591 0.4848 0.3051; neighbours 2 V at 1.75–1.79 Å
O ×4 at 0.8574 0.7687 0.5309; neighbours 1 V at 1.64 Å, 1 Ni at 1.98 Å
Volume 233.4 Å³ per formula unit, formation energy -2.043 eV/atom

Cu3NiV2O6
Space group C2 (No. 5), 24 atoms in the conventional cell
Cell: a = 5.194 Å, b = 8.875 Å, c = 5.952 Å, β = 106.34 °
V ×2 at 0.5000 0.9988 0.0000; neighbours 6 O at 1.93–1.96 Å
V ×2 at 0.5000 0.3353 0.0000; neighbours 6 O at 1.98–2.02 Å
Cu ×2 at 0.5000 0.1636 0.5000; neighbours 2 O at 1.84 Å
Cu ×2 at 0.5000 0.8378 0.5000; neighbours 2 O at 1.83 Å
Cu ×2 at 0.5000 0.4988 0.5000; neighbours 2 O at 1.83 Å
Ni ×2 at 0.5000 0.6662 0.0000; neighbours 6 O at 2.05 Å
O ×4 at 0.4033 0.1636 0.1774; neighbours 1 Cu at 1.84 Å, 2 V at 1.95–2.00 Å, 1 Ni at 2.06 Å
O ×4 at 0.8798 0.9946 0.1794; neighbours 1 Cu at 1.83 Å, 2 V at 1.96 Å, 1 Ni at 2.06 Å
O ×4 at 0.3938 0.8417 0.1793; neighbours 1 Cu at 1.83 Å, 2 V at 1.93–2.02 Å, 1 Ni at 2.05 Å
Volume 131.7 Å³ per formula unit, formation energy -1.616 eV/atom

Cu3NiV2O6
Space group C2/m (No. 12), 48 atoms in the conventional cell
Cell: a = 11.583 Å, b = 8.866 Å, c = 5.199 Å, β = 99.46 °
V ×4 at 0.0000 0.3323 0.0000; neighbours 6 O at 1.98–2.03 Å
V ×4 at 0.5000 0.3302 0.5000; neighbours 6 O at 1.91–1.97 Å
Cu ×4 at 0.7498 0.0000 0.2533; neighbours 2 O at 1.84 Å
Cu ×8 at 0.7507 0.1693 0.7444; neighbours 2 O at 1.83 Å
Ni ×2 at 0.5000 0.5000 0.0000; neighbours 6 O at 2.04–2.09 Å
Ni ×2 at 0.0000 0.5000 0.5000; neighbours 6 O at 2.04–2.06 Å
O ×4 at 0.9114 0.5000 0.8081; neighbours 1 Cu at 1.84 Å, 2 V at 1.98 Å, 1 Ni at 2.04 Å
O ×4 at 0.9115 0.0000 0.3186; neighbours 1 Cu at 1.85 Å, 2 V at 1.97 Å, 1 Ni at 2.09 Å
O ×8 at 0.4111 0.3291 0.7903; neighbours 1 Cu at 1.83 Å, 2 V at 1.96–1.98 Å, 1 Ni at 2.04 Å
O ×8 at 0.9094 0.3234 0.3022; neighbours 1 Cu at 1.83 Å, 2 V at 1.91–2.03 Å, 1 Ni at 2.06 Å
Volume 131.7 Å³ per formula unit, formation energy -1.616 eV/atom

ZnCu2Ni2O8
Space group P2_1/c (No. 14), 52 atoms in the conventional cell
Cell: a = 6.331 Å, b = 8.150 Å, c = 11.486 Å, β = 92.46 °
Zn ×4 at 0.6122 0.1547 0.0486; neighbours 6 O at 1.97–2.13 Å
Cu ×4 at 0.2319 0.2079 0.8877; neighbours 5 O at 1.82–2.23 Å
Cu ×4 at 0.8916 0.0654 0.6273; neighbours 4 O at 1.82–1.85 Å
Ni ×4 at 0.5957 0.4726 0.8427; neighbours 4 O at 1.69–1.77 Å
Ni ×4 at 0.1063 0.0898 0.1322; neighbours 4 O at 1.78–1.87 Å
O ×4 at 0.5024 0.2123 0.4011; neighbours 1 Ni at 1.76 Å, 1 Cu at 1.83 Å, 1 Zn at 2.10 Å
O ×4 at 0.1679 0.0400 0.5858; neighbours 1 Ni at 1.76 Å, 1 Cu at 1.84 Å
O ×4 at 0.6889 0.5804 0.4802; neighbours 1 Ni at 1.87 Å, 1 Cu at 1.89 Å, 2 Zn at 2.01–2.13 Å
O ×4 at 0.6096 0.1153 0.6372; neighbours 1 Ni at 1.77 Å, 1 Cu at 1.84 Å, 1 Zn at 2.13 Å
O ×4 at 0.0314 0.8789 0.1355; neighbours 1 Ni at 1.78 Å, 1 Cu at 1.82 Å
O ×4 at 0.8549 0.8740 0.7107; neighbours 2 Cu at 1.83–1.85 Å, 1 Ni at 1.83 Å
O ×4 at 0.3276 0.5201 0.2966; neighbours 1 Ni at 1.69 Å, 1 Zn at 2.11 Å, 1 Cu at 2.23 Å
O ×4 at 0.9082 0.2703 0.5651; neighbours 1 Cu at 1.82 Å, 1 Ni at 1.84 Å, 1 Zn at 1.97 Å
Volume 148.0 Å³ per formula unit, formation energy -0.528 eV/atom

ZnCu3Ni4O12
Space group Im-3 (No. 204), 40 atoms in the conventional cell
Cell: a = 7.076 Å
Zn ×2 at 0.5000 0.5000 0.5000
Cu ×6 at 0.5000 0.5000 0.0000; neighbours 4 O at 1.85 Å
Ni ×8 at 0.2500 0.2500 0.2500; neighbours 6 O at 1.89 Å
O ×24 at 0.8267 0.3049 0.0000; neighbours 1 Cu at 1.85 Å, 2 Ni at 1.89 Å
Volume 177.2 Å³ per formula unit, formation energy -0.829 eV/atom
Same arrangement of atoms: MgCu3Sn4O12